# Relaxed crystal structures (computed, machine-learned potential, ±5 kJ/mol per atom)

Ca3Mg
Space group Immm (No. 71), 8 atoms in the conventional cell
Cell: a = 4.116 Å, b = 6.025 Å, c = 12.037 Å
Ca ×2 at 0.5000 0.5000 0.5000; neighbours 4 Mg at 3.65 Å, 10 Ca at 3.90–4.12 Å
Ca ×4 at 0.0000 0.5000 0.7756; neighbours 2 Mg at 3.40 Å, 10 Ca at 3.70–4.12 Å
Mg ×2 at 0.5000 0.5000 0.0000; neighbours 8 Ca at 3.40–3.65 Å
Volume 149.3 Å³ per formula unit, formation energy 1 kJ/mol

Ca3Mg
Space group Fm-3m (No. 225), 16 atoms in the conventional cell
Cell: a = 8.347 Å
Ca ×4 at 0.0000 0.0000 0.0000; neighbours 8 Ca at 3.61 Å
Ca ×8 at 0.2500 0.2500 0.7500; neighbours 4 Mg at 3.61 Å, 10 Ca at 3.61–4.17 Å
Mg ×4 at 0.0000 0.5000 0.0000; neighbours 8 Ca at 3.61 Å
Volume 145.4 Å³ per formula unit, formation energy 9 kJ/mol

CaMg3
Space group P-6m2 (No. 187), 4 atoms in the conventional cell
Cell: a = 3.481 Å, c = 10.607 Å
Ca ×1 at 0.0000 0.0000 0.5000; neighbours 6 Mg at 3.46 Å, 6 Ca at 3.48 Å
Mg ×1 at 0.0000 0.0000 0.0000; neighbours 12 Mg at 3.20–3.48 Å
Mg ×2 at 0.6667 0.3333 0.7655; neighbours 9 Mg at 3.20–3.48 Å, 3 Ca at 3.46 Å
Volume 111.4 Å³ per formula unit, formation energy 36 kJ/mol

Ca2Mg
Space group R32 (No. 155), 18 atoms in the conventional cell
Cell: a = 6.466 Å, c = 17.891 Å
Ca ×9 at 0.9934 0.6600 0.3333; neighbours 4 Mg at 3.66–3.69 Å, 8 Ca at 3.66–3.77 Å
Ca ×3 at 0.0000 0.0000 0.5000; neighbours 6 Ca at 3.69 Å, 6 Mg at 3.73 Å
Mg ×6 at 0.6667 0.3333 0.5001; neighbours 9 Ca at 3.66–3.73 Å
Volume 108.0 Å³ per formula unit, formation energy 16 kJ/mol

CaMg2
Space group Cmmm (No. 65), 12 atoms in the conventional cell
Cell: a = 5.254 Å, b = 15.796 Å, c = 4.118 Å
Ca ×4 at 0.0000 0.3324 0.0000; neighbours 10 Mg at 3.35–3.73 Å, 4 Ca at 3.70–4.12 Å
Mg ×2 at 0.5000 0.0000 0.5000; neighbours 8 Mg at 3.34–3.52 Å, 4 Ca at 3.35 Å
Mg ×4 at 0.0000 0.1485 0.5000; neighbours 4 Mg at 3.12–3.52 Å, 6 Ca at 3.35–3.56 Å
Mg ×2 at 0.0000 0.0000 0.0000; neighbours 8 Mg at 3.12–3.34 Å, 4 Ca at 3.73 Å
Volume 85.4 Å³ per formula unit, formation energy -5 kJ/mol

Ca2Mg
Space group I4/mmm (No. 139), 6 atoms in the conventional cell
Cell: a = 3.962 Å, c = 13.397 Å
Ca ×4 at 0.0000 0.0000 0.8517; neighbours 4 Mg at 3.43 Å, 9 Ca at 3.91–3.97 Å
Mg ×2 at 0.5000 0.5000 0.0000; neighbours 8 Ca at 3.43 Å
Volume 105.2 Å³ per formula unit, formation energy -11 kJ/mol


# Relaxed crystal structure

CaMg5
Space group P-62m (No. 189), 6 atoms in the conventional cell
Cell: a = 5.918 Å, c = 5.095 Å
Ca ×1 at 0.0000 0.0000 0.0000
Mg ×3 at 0.0000 0.5941 0.5000
Mg ×2 at 0.6667 0.3333 0.0000
Volume 154.5 Å³ per formula unit, formation energy -10 kJ/mol